Lu2TiO5 polymorphs (computed, ±1.2 kcal/mol)

A) P1, 98.0 Å³ per formula unit, relative energy 14.4 kcal/mol; a = 7.088 Å, b = 7.263 Å, c = 17.444 Å, α = 88.5 °, β = 89.6 °, γ = 60.9 °
   Lu: 6 to 8 O at 2.06–3.10 Å
   Ti: 5 to 6 O at 1.76–2.41 Å
   O: 0 to 2 Ti at 1.76–2.41 Å, 1 to 4 Lu at 2.06–3.10 Å

B) Cmcm, 110.4 Å³ per formula unit, relative energy 14.1 kcal/mol; a = 4.001 Å, b = 10.736 Å, c = 10.277 Å
   Lu: 6 O at 2.13–2.32 Å
   Ti: 6 O at 1.85–2.08 Å
   O: 1 to 2 Ti at 1.85–2.08 Å, 2 to 3 Lu at 2.13–2.32 Å

C) Pnma, 101.5 Å³ per formula unit, relative energy 0.0 kcal/mol; a = 10.127 Å, b = 3.611 Å, c = 11.108 Å
   Lu: 7 O at 2.23–2.32 Å
   Ti: 5 O at 1.77–1.93 Å
   O: 2 to 4 Lu at 2.23–2.32 Å, 0 to 2 Ti at 1.77–1.93 Å

---

Lu2W3O12 polymorphs (±7 meV/atom)

1) C2/c, 218.1 Å³ per formula unit, energy above the lowest 0 meV/atom; a = 7.481 Å, b = 11.113 Å, c = 11.110 Å, β = 109.1 °
   Lu: 8 O at 2.26–2.38 Å
   W: 5 to 6 O at 1.74–2.78 Å
   O: 1 to 2 W at 1.74–2.78 Å, 1 to 2 Lu at 2.26–2.38 Å
2) Pbcn, 340.2 Å³ per formula unit, energy above the lowest 31 meV/atom; a = 13.760 Å, b = 9.897 Å, c = 9.992 Å
   Lu: 6 O at 2.18–2.21 Å
   W: 4 O at 1.77 Å
   O: 1 W at 1.77 Å, 1 Lu at 2.18–2.21 Å

---

Lu3AlO6 polymorphs (±1.5 kcal/mol)

A) Cmc2_1, 122.2 Å³ per formula unit, energy above the lowest 0.0 kcal/mol
   Lu: 7 O at 2.14–2.51 Å
   Lu: 7 O at 2.20–2.37 Å
   Al: 4 O at 1.76–1.78 Å
   O: 4 Lu at 2.14–2.24 Å
   O: 1 Al at 1.77 Å, 3 Lu at 2.21–2.36 Å
   O: 1 Al at 1.78 Å, 4 Lu at 2.46–2.51 Å
   O: 1 Al at 1.76 Å, 3 Lu at 2.29–2.37 Å

B) R-3, 122.9 Å³ per formula unit, energy above the lowest 2.5 kcal/mol
   Lu: 6 O at 2.16–2.27 Å
   Al: 6 O at 1.96 Å
   Al: 6 O at 1.92 Å
   O: 1 Al at 1.96 Å, 3 Lu at 2.16–2.27 Å
   O: 1 Al at 1.92 Å, 3 Lu at 2.20–2.22 Å

---

Lu3In polymorphs (±0.6 kcal/mol)

1) Pm-3m, 104.3 Å³ per formula unit, relative energy 0.6 kcal/mol
   Lu: 4 In at 3.33 Å, 8 Lu at 3.33 Å
   In: 12 Lu at 3.33 Å

2) P6_3/mmc, 105.2 Å³ per formula unit, relative energy 0.0 kcal/mol
   Lu: 8 Lu at 3.30–3.40 Å, 4 In at 3.31–3.35 Å
   In: 12 Lu at 3.31–3.35 Å